Relaxed crystal structures (computed, ±0.03 eV/atom)

### Na4CaSnSiP2O12
Space group Cc (No. 9), 252 atoms in the conventional cell
Cell: a = 15.763 Å, b = 9.107 Å, c = 21.586 Å, β = 91.59 °
Na: neighbours 5 to 8 O at 2.20–3.03 Å
Ca: neighbours 6 O at 2.15–2.43 Å
Si: neighbours 4 O at 1.58–1.69 Å
Sn: neighbours 6 O at 1.99–2.19 Å
P: neighbours 4 O at 1.50–1.58 Å
O: neighbours 0 to 1 Si at 1.58–1.69 Å, 0 to 1 Ca at 2.15–2.43 Å, 1 to 3 Na at 2.20–3.03 Å, 0 to 1 P at 1.50–1.58 Å, 0 to 1 Sn at 1.99–2.19 Å
Volume 258.1 Å³ per formula unit, formation energy -2.612 eV/atom

### RbNbO3
Space group R3m (No. 160), 15 atoms in the conventional cell
Cell: a = 5.743 Å, c = 7.073 Å
Rb ×3 at 0.3333 0.6667 0.1600; neighbours 12 O at 2.80–2.97 Å
Nb ×3 at 0.3333 0.6667 0.6414; neighbours 6 O at 1.87–2.21 Å
O ×9 at 0.1636 0.8364 0.8439; neighbours 2 Nb at 1.87–2.21 Å, 4 Rb at 2.80–2.97 Å
Volume 67.3 Å³ per formula unit, formation energy -2.698 eV/atom


Relaxed crystal structures (±1.2 kcal/mol per atom)

YCo2Si2
Space group I4/mmm (No. 139), 10 atoms in the conventional cell
Cell: a = 3.871 Å, c = 9.746 Å
Y ×2 at 0.0000 0.0000 0.0000; neighbours 10 Si at 3.00–3.63 Å, 8 Co at 3.11 Å, 4 Y at 3.87 Å
Co ×4 at 0.5000 0.0000 0.7500; neighbours 4 Si at 2.28 Å, 4 Co at 2.74 Å, 4 Y at 3.11 Å
Si ×4 at 0.0000 0.0000 0.6271; neighbours 4 Co at 2.28 Å, 1 Si at 2.48 Å, 5 Y at 3.00–3.63 Å
Volume 73.0 Å³ per formula unit, formation energy -96 kcal/mol
Same arrangement of atoms: PrCo2As2, YbNi2Ge2, SrRu2Ge2, PuNi2Si2

---

KMg14BO15
Space group P1 (No. 1), 31 atoms in the conventional cell
Cell: a = 4.365 Å, b = 8.256 Å, c = 8.553 Å, α = 90.17 °, β = 90.56 °, γ = 90.06 °
K ×1 at 0.9934 0.9687 0.9861; neighbours 7 O at 2.22–3.49 Å
Mg ×1 at 0.9991 0.0029 0.5029; neighbours 5 O at 2.02–2.19 Å
Mg ×1 at 0.9956 0.4990 0.4921; neighbours 6 O at 1.95–2.19 Å
Mg ×1 at 0.4875 0.7330 0.0013; neighbours 6 O at 2.00–2.43 Å
Mg ×1 at 0.4871 0.2600 0.0008; neighbours 6 O at 2.01–2.43 Å
Mg ×1 at 0.5000 0.7542 0.4960; neighbours 6 O at 2.04–2.24 Å
Mg ×1 at 0.4994 0.2501 0.4973; neighbours 6 O at 2.06–2.18 Å
Mg ×1 at 0.4980 0.0061 0.7478; neighbours 4 O at 2.09–2.16 Å
Mg ×1 at 0.5069 0.5009 0.7411; neighbours 6 O at 2.00–2.40 Å
Mg ×1 at 0.4977 0.0038 0.2471; neighbours 6 O at 2.05–2.19 Å
Mg ×1 at 0.4849 0.4993 0.2529; neighbours 6 O at 2.03–2.19 Å
Mg ×1 at 0.0035 0.7330 0.7380; neighbours 5 O at 1.92–2.38 Å
Mg ×1 at 0.0024 0.2679 0.7470; neighbours 5 O at 1.94–2.28 Å
Mg ×1 at 0.9983 0.7533 0.2557; neighbours 6 O at 2.03–2.25 Å
Mg ×1 at 0.9985 0.2447 0.2513; neighbours 6 O at 2.03–2.21 Å
B ×1 at 0.9216 0.4973 0.0524; neighbours 4 O at 1.46–1.61 Å
O ×1 at 0.0026 0.5010 0.7205; neighbours 5 Mg at 1.92–2.21 Å
O ×1 at 0.9974 0.9997 0.2669; neighbours 5 Mg at 2.02–2.19 Å, 1 K at 2.41 Å
O ×1 at 0.9849 0.4998 0.2387; neighbours 1 B at 1.61 Å, 5 Mg at 2.10–2.19 Å
O ×1 at 0.5047 0.7473 0.7584; neighbours 6 Mg at 2.04–2.24 Å, 2 K at 3.40–3.49 Å
O ×1 at 0.5033 0.2589 0.7517; neighbours 6 Mg at 2.00–2.19 Å
O ×1 at 0.4985 0.7512 0.2444; neighbours 6 Mg at 2.08–2.19 Å
O ×1 at 0.4973 0.2526 0.2499; neighbours 6 Mg at 2.04–2.19 Å
O ×1 at 0.4940 0.0167 0.0006; neighbours 4 Mg at 2.01–2.34 Å, 2 K at 2.22 Å
O ×1 at 0.5918 0.4981 0.0192; neighbours 1 B at 1.46 Å, 4 Mg at 2.00–2.40 Å
O ×1 at 0.5000 0.0008 0.4992; neighbours 6 Mg at 2.04–2.19 Å
O ×1 at 0.4962 0.5035 0.4904; neighbours 6 Mg at 2.03–2.19 Å
O ×1 at 0.0287 0.6651 0.0077; neighbours 1 B at 1.51 Å, 4 Mg at 2.08–2.43 Å, 1 K at 2.52 Å
O ×1 at 0.0274 0.3297 0.0074; neighbours 1 B at 1.51 Å, 4 Mg at 2.09–2.43 Å, 1 K at 2.99 Å
O ×1 at 0.9998 0.7466 0.4929; neighbours 6 Mg at 2.03–2.18 Å
O ×1 at 0.9994 0.2548 0.4924; neighbours 6 Mg at 2.02–2.18 Å
Volume 308.2 Å³ per formula unit, formation energy -1956 kcal/mol

---

NaLi5Fe2C2P2O14
Space group P-1 (No. 2), 52 atoms in the conventional cell
Cell: a = 6.391 Å, b = 8.467 Å, c = 9.938 Å, α = 96.12 °, β = 91.78 °, γ = 91.14 °
Na ×2 at 0.4819 0.2604 0.3624; neighbours 7 O at 2.26–3.05 Å
Li ×2 at 0.2377 0.1058 0.0973; neighbours 4 O at 1.87–2.14 Å
Li ×2 at 0.2471 0.0986 0.6004; neighbours 4 O at 1.89–2.18 Å
Li ×2 at 0.0112 0.2729 0.3626; neighbours 5 O at 2.00–2.23 Å
Li ×2 at 0.0375 0.2681 0.8628; neighbours 4 O at 1.98–2.09 Å
Li ×2 at 0.4964 0.2715 0.8323; neighbours 5 O at 1.99–2.29 Å
Fe ×2 at 0.7535 0.3303 0.0997; neighbours 6 O at 2.04–2.28 Å
Fe ×2 at 0.7647 0.3362 0.6069; neighbours 6 O at 2.04–2.31 Å
P ×2 at 0.2526 0.4099 0.1365; neighbours 4 O at 1.52–1.55 Å
P ×2 at 0.2475 0.4083 0.6384; neighbours 4 O at 1.51–1.55 Å
C ×2 at 0.7565 0.0384 0.1637; neighbours 3 O at 1.28 Å
C ×2 at 0.7713 0.0455 0.6689; neighbours 3 O at 1.27–1.30 Å
O ×2 at 0.2126 0.0918 0.2913; neighbours 1 C at 1.27 Å, 2 Li at 1.96–2.10 Å, 1 Na at 2.26 Å
O ×2 at 0.2617 0.1023 0.7993; neighbours 1 C at 1.29 Å, 3 Li at 1.97–2.09 Å
O ×2 at 0.7552 0.0632 0.0393; neighbours 1 C at 1.28 Å, 1 Li at 1.87 Å, 1 Fe at 2.28 Å
O ×2 at 0.7425 0.0659 0.5438; neighbours 1 C at 1.28 Å, 1 Li at 1.89 Å, 1 Fe at 2.31 Å, 1 Na at 3.05 Å
O ×2 at 0.7747 0.1601 0.2534; neighbours 1 C at 1.29 Å, 1 Li at 2.00 Å, 1 Fe at 2.21 Å, 1 Na at 2.32 Å
O ×2 at 0.7817 0.1713 0.7560; neighbours 1 C at 1.30 Å, 2 Li at 2.03–2.15 Å, 1 Fe at 2.14 Å
O ×2 at 0.0670 0.3137 0.0620; neighbours 1 P at 1.55 Å, 2 Li at 1.98–2.14 Å, 1 Fe at 2.05 Å
O ×2 at 0.4391 0.2980 0.1154; neighbours 1 P at 1.54 Å, 1 Fe at 2.04 Å, 1 Li at 2.04 Å, 1 Na at 2.52 Å
O ×2 at 0.0726 0.2948 0.5709; neighbours 1 P at 1.55 Å, 1 Fe at 2.04 Å, 2 Li at 2.06–2.08 Å
O ×2 at 0.4473 0.3114 0.6110; neighbours 1 P at 1.55 Å, 1 Fe at 2.04 Å, 2 Li at 2.18–2.27 Å, 1 Na at 2.48 Å
O ×2 at 0.2103 0.4343 0.2894; neighbours 1 P at 1.55 Å, 1 Li at 2.05 Å, 1 Fe at 2.10 Å, 1 Na at 2.44 Å
O ×2 at 0.7501 0.4340 0.4207; neighbours 1 P at 1.51 Å, 1 Fe at 2.11 Å, 1 Li at 2.23 Å, 1 Na at 2.26 Å
O ×2 at 0.2233 0.4339 0.7927; neighbours 1 P at 1.54 Å, 2 Li at 2.01–2.29 Å, 1 Fe at 2.16 Å
O ×2 at 0.7071 0.4309 0.9163; neighbours 1 P at 1.52 Å, 1 Li at 1.99 Å, 1 Fe at 2.11 Å
Volume 267.1 Å³ per formula unit, formation energy -1330 kcal/mol

---

Li3Nb3P8O29
Space group Cc (No. 9), 172 atoms in the conventional cell
Cell: a = 17.379 Å, b = 9.705 Å, c = 14.173 Å, β = 94.66 °
Li ×4 at 0.4890 0.4431 0.5434; neighbours 4 O at 1.90–2.16 Å
Li ×4 at 0.1261 0.1489 0.9838; neighbours 4 O at 1.97–2.03 Å
Li ×4 at 0.3777 0.6562 0.5171; neighbours 4 O at 1.84–2.25 Å
Nb ×4 at 0.2809 0.3417 0.2840; neighbours 6 O at 1.93–2.00 Å
Nb ×4 at 0.2199 0.1551 0.7055; neighbours 6 O at 1.92–1.98 Å
Nb ×4 at 0.4986 0.9969 0.2522; neighbours 6 O at 1.93–1.99 Å
P ×4 at 0.3381 0.3947 0.6405; neighbours 4 O at 1.47–1.60 Å
P ×4 at 0.1069 0.2428 0.1890; neighbours 4 O at 1.47–1.61 Å
P ×4 at 0.1705 0.4062 0.8615; neighbours 4 O at 1.47–1.56 Å
P ×4 at 0.0317 0.1970 0.6579; neighbours 4 O at 1.47–1.61 Å
P ×4 at 0.4687 0.6976 0.8475; neighbours 4 O at 1.47–1.60 Å
P ×4 at 0.3880 0.7483 0.3135; neighbours 4 O at 1.46–1.61 Å
P ×4 at 0.3327 0.0887 0.1315; neighbours 4 O at 1.47–1.56 Å
P ×4 at 0.1663 0.8991 0.8567; neighbours 4 O at 1.46–1.61 Å
O ×4 at 0.4011 0.3250 0.7141; neighbours 2 P at 1.60 Å
O ×4 at 0.3872 0.3544 0.8886; neighbours 1 P at 1.46 Å, 1 Li at 1.84 Å
O ×4 at 0.3077 0.4790 0.1915; neighbours 1 P at 1.54 Å, 1 Nb at 1.95 Å
O ×4 at 0.2713 0.2906 0.6276; neighbours 1 P at 1.54 Å, 1 Nb at 1.98 Å
O ×4 at 0.2355 0.4837 0.3584; neighbours 1 P at 1.56 Å, 1 Nb at 1.94 Å
O ×4 at 0.1849 0.3163 0.1979; neighbours 1 P at 1.53 Å, 1 Nb at 2.00 Å
O ×4 at 0.1396 0.0504 0.4454; neighbours 1 P at 1.46 Å, 1 Li at 2.03 Å
O ×4 at 0.0989 0.1774 0.2919; neighbours 2 P at 1.61 Å
O ×4 at 0.1155 0.1525 0.6470; neighbours 1 P at 1.54 Å, 1 Nb at 1.93 Å
O ×4 at 0.1816 0.3077 0.7781; neighbours 1 P at 1.55 Å, 1 Nb at 1.95 Å
O ×4 at 0.1676 0.3327 0.9518; neighbours 1 P at 1.47 Å, 1 Li at 1.99 Å
O ×4 at 0.0954 0.5115 0.3298; neighbours 1 P at 1.56 Å, 1 Nb at 1.94 Å
O ×4 at 0.0440 0.3548 0.1788; neighbours 1 P at 1.54 Å, 1 Nb at 1.93 Å
O ×4 at 0.0087 0.1378 0.7581; neighbours 2 P at 1.60 Å
O ×4 at 0.0148 0.1545 0.9339; neighbours 1 P at 1.47 Å, 2 Li at 1.90–2.00 Å
O ×4 at 0.4792 0.6371 0.5822; neighbours 1 P at 1.47 Å, 2 Li at 1.93–1.97 Å
O ×4 at 0.0316 0.3531 0.6686; neighbours 1 P at 1.52 Å, 1 Nb at 1.99 Å
O ×4 at 0.4547 0.8537 0.3264; neighbours 1 P at 1.55 Å, 1 Nb at 1.94 Å
O ×4 at 0.3754 0.5693 0.0544; neighbours 1 P at 1.47 Å, 2 Li at 2.00–2.25 Å
O ×4 at 0.3851 0.6437 0.8438; neighbours 1 P at 1.54 Å, 1 Nb at 1.94 Å
O ×4 at 0.4623 0.8532 0.8310; neighbours 1 P at 1.53 Å, 1 Nb at 1.97 Å
O ×4 at 0.4036 0.0006 0.1697; neighbours 1 P at 1.56 Å, 1 Nb at 1.94 Å
O ×4 at 0.3212 0.8085 0.7132; neighbours 1 P at 1.55 Å, 1 Nb at 1.93 Å
O ×4 at 0.3143 0.8331 0.2924; neighbours 1 P at 1.53 Å, 1 Nb at 1.97 Å
O ×4 at 0.3416 0.1601 0.0418; neighbours 1 P at 1.47 Å, 1 Li at 1.93 Å
O ×4 at 0.2331 0.7932 0.8652; neighbours 1 P at 1.55 Å, 1 Nb at 1.97 Å
O ×4 at 0.2635 0.9872 0.1290; neighbours 1 P at 1.55 Å, 1 Nb at 1.95 Å
O ×4 at 0.1910 0.9845 0.2918; neighbours 1 P at 1.54 Å, 1 Nb at 1.92 Å
O ×4 at 0.0946 0.8618 0.6138; neighbours 1 P at 1.47 Å, 2 Li at 1.97–2.16 Å
Volume 595.7 Å³ per formula unit, formation energy -2553 kcal/mol

---

Ba3Y2MoO9
Space group Immm (No. 71), 60 atoms in the conventional cell
Cell: a = 5.997 Å, b = 8.498 Å, c = 17.982 Å
Ba ×4 at 0.5000 0.7370 0.5000; neighbours 12 O at 2.98–3.08 Å
Ba ×8 at 0.0000 0.2590 0.6621; neighbours 12 O at 2.85–3.06 Å
Y ×2 at 0.0000 0.0000 0.5000; neighbours 6 O at 2.09–2.30 Å
Y ×4 at 0.5000 0.5000 0.6721; neighbours 6 O at 2.11–2.32 Å
Y ×2 at 0.5000 0.0000 0.0000; neighbours 6 O at 2.16–2.20 Å
Mo ×4 at 0.5000 0.0000 0.6651; neighbours 6 O at 1.92–1.93 Å
O ×4 at 0.0000 0.7537 0.5000; neighbours 2 Y at 2.09–2.16 Å, 4 Ba at 2.92–3.00 Å
O ×8 at 0.5000 0.2271 0.6705; neighbours 1 Mo at 1.93 Å, 1 Y at 2.32 Å, 4 Ba at 3.01–3.08 Å
O ×8 at 0.7500 0.5000 0.5898; neighbours 2 Y at 2.11–2.20 Å, 4 Ba at 2.85–2.98 Å
O ×8 at 0.2690 0.0000 0.7388; neighbours 1 Mo at 1.92 Å, 1 Y at 2.27 Å, 4 Ba at 3.05 Å
O ×8 at 0.7757 0.5000 0.9108; neighbours 1 Mo at 1.92 Å, 1 Y at 2.30 Å, 4 Ba at 3.05 Å
Volume 229.1 Å³ per formula unit, formation energy -1112 kcal/mol

---

LiBiP4O12
Space group P2_1 (No. 4), 36 atoms in the conventional cell
Cell: a = 7.252 Å, b = 8.506 Å, c = 7.572 Å, β = 95.04 °
Li ×2 at 0.8746 0.8623 0.6121; neighbours 4 O at 1.92–2.08 Å
Bi ×2 at 0.2730 0.7442 0.7489; neighbours 8 O at 2.29–2.72 Å
P ×2 at 0.6313 0.6719 0.1044; neighbours 4 O at 1.48–1.59 Å
P ×2 at 0.0794 0.4016 0.9636; neighbours 4 O at 1.48–1.60 Å
P ×2 at 0.5339 0.8837 0.4034; neighbours 4 O at 1.49–1.58 Å
P ×2 at 0.8491 0.4840 0.6410; neighbours 4 O at 1.47–1.59 Å
O ×2 at 0.6324 0.4992 0.6424; neighbours 2 P at 1.57 Å
O ×2 at 0.7078 0.9789 0.4172; neighbours 1 P at 1.49 Å, 1 Li at 2.08 Å, 1 Bi at 2.59 Å
O ×2 at 0.8954 0.4107 0.8331; neighbours 2 P at 1.59 Å
O ×2 at 0.9829 0.8694 0.8584; neighbours 1 P at 1.48 Å, 1 Li at 1.96 Å, 1 Bi at 2.56 Å
O ×2 at 0.5039 0.7878 0.5625; neighbours 1 P at 1.49 Å, 1 Bi at 2.31 Å
O ×2 at 0.4810 0.2768 0.7675; neighbours 2 P at 1.58–1.59 Å
O ×2 at 0.5434 0.6993 0.9221; neighbours 1 P at 1.49 Å, 1 Bi at 2.29 Å
O ×2 at 0.6482 0.5105 0.1768; neighbours 1 P at 1.48 Å, 1 Bi at 2.39 Å
O ×2 at 0.8917 0.3673 0.5034; neighbours 1 P at 1.49 Å, 1 Li at 1.98 Å, 1 Bi at 2.40 Å
O ×2 at 0.0701 0.1416 0.3705; neighbours 1 P at 1.47 Å, 1 Li at 1.92 Å, 1 Bi at 2.72 Å
O ×2 at 0.1672 0.2476 0.8818; neighbours 2 P at 1.59 Å
O ×2 at 0.2016 0.5395 0.9475; neighbours 1 P at 1.48 Å, 1 Bi at 2.39 Å
Volume 232.7 Å³ per formula unit, formation energy -960 kcal/mol